# Relaxed crystal structures (computed, machine-learned potential, ±5 kJ/mol per atom)

### Ni2CuIn
Space group I-4m2 (No. 119), 8 atoms in the conventional cell
Cell: a = 3.759 Å, c = 7.330 Å
In ×2 at 0.5000 0.0000 0.2500; neighbours 8 Ni at 2.62–2.66 Å, 4 Cu at 2.62 Å
Cu ×2 at 0.0000 0.0000 0.0000; neighbours 8 Ni at 2.62–2.66 Å, 4 In at 2.62 Å
Ni ×2 at 0.5000 0.5000 0.0000; neighbours 4 In at 2.62 Å, 4 Ni at 2.62 Å, 4 Cu at 2.66 Å
Ni ×2 at 0.0000 0.5000 0.2500; neighbours 4 Cu at 2.62 Å, 4 Ni at 2.62 Å, 4 In at 2.66 Å
Volume 51.8 Å³ per formula unit, formation energy -38 kJ/mol

### LiMnHP2O7
Space group P2_1/c (No. 14), 48 atoms in the conventional cell
Cell: a = 5.090 Å, b = 12.728 Å, c = 8.736 Å, β = 115.22 °
Li ×4 at 0.8276 0.5271 0.6250; neighbours 4 O at 1.98–2.16 Å
Mn ×4 at 0.1117 0.8719 0.5194; neighbours 6 O at 2.06–2.29 Å
P ×4 at 0.4182 0.5548 0.7530; neighbours 4 O at 1.49–1.62 Å
P ×4 at 0.8115 0.8430 0.7888; neighbours 4 O at 1.49–1.66 Å
H ×4 at 0.5070 0.6926 0.6216; neighbours 1 O at 1.03 Å
O ×4 at 0.3034 0.0295 0.5963; neighbours 1 P at 1.50 Å, 2 Mn at 2.21–2.29 Å
O ×4 at 0.4932 0.6117 0.6179; neighbours 1 H at 1.03 Å, 1 P at 1.56 Å, 1 Li at 1.99 Å
O ×4 at 0.5411 0.8075 0.6365; neighbours 1 P at 1.52 Å, 1 Mn at 2.14 Å
O ×4 at 0.2916 0.4498 0.6414; neighbours 2 P at 1.62–1.66 Å, 1 Li at 2.16 Å
O ×4 at 0.0969 0.2693 0.5651; neighbours 1 P at 1.49 Å, 1 Mn at 2.06 Å
O ×4 at 0.8235 0.1034 0.7181; neighbours 1 P at 1.49 Å, 1 Li at 1.98 Å, 1 Mn at 2.26 Å
O ×4 at 0.0506 0.8859 0.7478; neighbours 1 P at 1.51 Å, 1 Li at 2.07 Å, 1 Mn at 2.15 Å
Volume 128.0 Å³ per formula unit, formation energy -2713 kJ/mol

### NiPtAl2
Space group P4/mmm (No. 123), 4 atoms in the conventional cell
Cell: a = 2.970 Å, c = 5.913 Å
Al ×2 at 0.5000 0.5000 0.2323; neighbours 4 Ni at 2.51 Å, 4 Pt at 2.63 Å, 5 Al at 2.75–2.97 Å
Ni ×1 at 0.0000 0.0000 0.0000; neighbours 8 Al at 2.51 Å, 2 Pt at 2.96 Å, 4 Ni at 2.97 Å
Pt ×1 at 0.0000 0.0000 0.5000; neighbours 8 Al at 2.63 Å, 2 Ni at 2.96 Å, 4 Pt at 2.97 Å
Volume 52.2 Å³ per formula unit, formation energy -306 kJ/mol

### Mg16Al12Cl
Space group I-43m (No. 217), 58 atoms in the conventional cell
Cell: a = 10.534 Å
Mg ×24 at 0.4475 0.8597 0.1403; neighbours 5 Al at 2.89–3.05 Å, 7 Mg at 3.16–3.21 Å
Mg ×8 at 0.1450 0.1450 0.8550; neighbours 1 Cl at 2.65 Å, 6 Al at 2.98 Å, 3 Mg at 3.19 Å
Al ×24 at 0.2141 0.5957 0.4043; neighbours 3 Al at 2.83–2.85 Å, 7 Mg at 2.89–3.05 Å
Cl ×2 at 0.5000 0.5000 0.5000; neighbours 4 Mg at 2.65 Å
Volume 584.5 Å³ per formula unit, formation energy -154 kJ/mol

### Ag9S4I4
Space group Cm (No. 8), 34 atoms in the conventional cell
Cell: a = 7.293 Å, b = 4.203 Å, c = 26.032 Å, β = 95.34 °
Ag ×2 at 0.4185 0.5000 0.9667; neighbours 3 S at 2.60 Å, 3 I at 3.14–3.15 Å
Ag ×2 at 0.5390 0.0000 0.8229; neighbours 6 I at 2.98–3.02 Å
Ag ×2 at 0.1600 0.0000 0.6856; neighbours 6 I at 3.00 Å
Ag ×2 at 0.2799 0.5000 0.5485; neighbours 6 I at 2.99–3.02 Å
Ag ×2 at 0.3989 0.0000 0.4098; neighbours 3 S at 2.79 Å, 3 I at 3.05 Å
Ag ×2 at 0.5385 0.5000 0.3313; neighbours 4 S at 2.51–3.07 Å
Ag ×2 at 0.1805 0.5000 0.2602; neighbours 4 S at 2.50–2.72 Å
Ag ×2 at 0.3217 0.0000 0.1839; neighbours 3 S at 2.54 Å
Ag ×2 at 0.4661 0.5000 0.1134; neighbours 4 S at 2.56–2.58 Å
S ×2 at 0.2140 0.5000 0.3566; neighbours 7 Ag at 2.50–2.79 Å
S ×2 at 0.5970 0.0000 0.0027; neighbours 1 S at 2.05 Å, 3 Ag at 2.60 Å
S ×2 at 0.4984 0.5000 0.2129; neighbours 8 Ag at 2.54–3.07 Å
S ×2 at 0.6227 0.0000 0.0818; neighbours 1 S at 2.05 Å, 3 Ag at 2.56 Å
I ×2 at 0.2281 0.0000 0.8898; neighbours 6 Ag at 2.98–3.15 Å
I ×2 at 0.3496 0.5000 0.7540; neighbours 6 Ag at 3.01 Å
I ×2 at 0.4702 0.0000 0.6174; neighbours 6 Ag at 3.00 Å
I ×2 at 0.5902 0.5000 0.4810; neighbours 6 Ag at 2.99–3.05 Å
Volume 397.2 Å³ per formula unit, formation energy -233 kJ/mol

### CeIr2Si2
Space group I4/mmm (No. 139), 10 atoms in the conventional cell
Cell: a = 4.193 Å, c = 9.906 Å
Ce ×2 at 0.0000 0.0000 0.0000; neighbours 10 Ir at 3.24–3.65 Å, 8 Si at 3.24 Å, 4 Ce at 4.19 Å
Si ×4 at 0.0000 0.5000 0.2500; neighbours 4 Ir at 2.40 Å, 4 Ce at 3.24 Å
Ir ×4 at 0.5000 0.5000 0.1317; neighbours 4 Si at 2.40 Å, 1 Ir at 2.61 Å, 5 Ce at 3.24–3.65 Å
Volume 87.1 Å³ per formula unit, formation energy -432 kJ/mol

### Na14Mg6Zr2Si5S7O48
Space group P1 (No. 1), 246 atoms in the conventional cell
Cell: a = 8.961 Å, b = 15.435 Å, c = 22.047 Å, α = 90.23 °, β = 90.25 °, γ = 90.35 °
Na: neighbours 5 to 9 O at 2.21–3.05 Å
Mg: neighbours 5 to 6 O at 1.90–2.51 Å
Zr: neighbours 6 O at 1.90–2.32 Å
Si: neighbours 4 O at 1.59–1.71 Å
S: neighbours 4 O at 1.45–1.51 Å
O: neighbours 0 to 1 S at 1.45–1.51 Å, 0 to 1 Mg at 1.90–2.51 Å, 0 to 3 Na at 2.21–3.05 Å, 0 to 1 Si at 1.59–1.71 Å, 0 to 1 Zr at 1.90–2.32 Å
Volume 1016.5 Å³ per formula unit, formation energy -19549 kJ/mol

### Na6Zr2Ti2Si5SO24
Space group P1 (No. 1), 120 atoms in the conventional cell
Cell: a = 8.884 Å, b = 8.911 Å, c = 22.313 Å, α = 89.41 °, β = 89.96 °, γ = 60.17 °
Na: neighbours 4 to 8 O at 2.27–3.02 Å
Zr: neighbours 6 O at 1.95–2.34 Å
Ti: neighbours 6 O at 1.78–2.42 Å
Si: neighbours 4 O at 1.60–1.66 Å
S: neighbours 4 O at 1.45–1.49 Å
O: neighbours 0 to 1 Si at 1.60–1.66 Å, 0 to 1 Ti at 1.78–2.42 Å, 0 to 3 Na at 2.27–3.02 Å, 0 to 1 Zr at 1.95–2.34 Å, 0 to 1 S at 1.45–1.49 Å
Volume 510.8 Å³ per formula unit, formation energy -11221 kJ/mol